# MgTb2Cr2O8 polymorphs (calculated, from a machine-learned potential, ±7 meV/atom)

a) C2, 177.3 Å³ per formula unit, relative energy 18 meV/atom; a = 6.506 Å, b = 14.157 Å, c = 4.983 Å, β = 129.4 °
   Tb: 6 O at 2.19–2.43 Å
   Mg: 4 O at 1.94–1.97 Å
   Cr: 6 O at 1.85–2.18 Å
   O: 1 to 2 Cr at 1.85–2.18 Å, 0 to 1 Mg at 1.94–1.97 Å, 1 to 2 Tb at 2.19–2.43 Å

b) C2, 169.8 Å³ per formula unit, relative energy 0 meV/atom; a = 6.334 Å, b = 10.170 Å, c = 6.145 Å, β = 120.9 °
   Tb: 8 O at 2.24–2.51 Å
   Mg: 4 O at 1.95 Å
   Cr: 4 O at 1.73–1.84 Å
   O: 1 Cr at 1.73–1.84 Å, 0 to 1 Mg at 1.95 Å, 2 Tb at 2.24–2.51 Å

* * *

# Crystal structures (±3 kJ/mol per atom)

### TbCrO3
Space group Pnma (No. 62), 20 atoms in the conventional cell
Cell: a = 5.524 Å, b = 7.543 Å, c = 5.259 Å
Tb ×4 at 0.5647 0.2500 0.0165; neighbours 9 O at 2.24–3.13 Å
Cr ×4 at 0.0000 0.0000 0.0000; neighbours 6 O at 1.97–1.99 Å
O ×4 at 0.9661 0.2500 0.8976; neighbours 2 Cr at 1.97 Å, 3 Tb at 2.24–3.13 Å
O ×8 at 0.8010 0.0527 0.3052; neighbours 2 Cr at 1.99 Å, 3 Tb at 2.28–2.65 Å
Volume 54.8 Å³ per formula unit, formation energy -1536 kJ/mol

### TbCrO4
Space group I4_1/a (No. 88), 24 atoms in the conventional cell, origin choice 2
Cell: a = 5.011 Å, c = 11.272 Å
Tb ×4 at 0.5000 0.7500 0.1250; neighbours 8 O at 2.34–2.40 Å
Cr ×4 at 0.0000 0.2500 0.1250; neighbours 4 O at 1.72 Å
O ×16 at 0.1414 0.9923 0.2029; neighbours 1 Cr at 1.72 Å, 2 Tb at 2.34–2.40 Å
Volume 70.8 Å³ per formula unit, formation energy -1588 kJ/mol
Same arrangement of atoms: LiAlH4, KTlCl4, ErVO4, SrWO4